Crystal structures (computed, from a machine-learned potential, ±3 kJ/mol per atom)

CaSn2P2O9
Space group P2_12_12_1 (No. 19), 56 atoms in the conventional cell
Cell: a = 6.402 Å, b = 9.254 Å, c = 15.715 Å
Ca ×4 at 0.6903 0.3253 0.7711; neighbours 6 O at 2.24–2.64 Å
Sn ×4 at 0.6935 0.6524 0.8801; neighbours 6 O at 1.93–2.23 Å
Sn ×4 at 0.4526 0.3439 0.9804; neighbours 3 O at 2.03–2.16 Å
P ×4 at 0.1996 0.6606 0.9322; neighbours 4 O at 1.50–1.56 Å
P ×4 at 0.7751 0.7185 0.7110; neighbours 4 O at 1.49–1.58 Å
O ×4 at 0.1101 0.7591 0.3601; neighbours 1 P at 1.55 Å, 1 Sn at 2.16 Å, 1 Ca at 2.50 Å
O ×4 at 0.9945 0.7492 0.6857; neighbours 1 P at 1.49 Å, 1 Ca at 2.24 Å
O ×4 at 0.2695 0.4862 0.4711; neighbours 1 P at 1.50 Å, 1 Sn at 2.13 Å
O ×4 at 0.6585 0.4488 0.9038; neighbours 2 Sn at 1.93–2.03 Å, 1 Ca at 2.39 Å
O ×4 at 0.7400 0.5654 0.7492; neighbours 1 P at 1.56 Å, 1 Sn at 2.23 Å, 1 Ca at 2.27 Å
O ×4 at 0.4957 0.3298 0.3762; neighbours 1 P at 1.53 Å, 1 Sn at 2.00 Å
O ×4 at 0.6232 0.1984 0.6322; neighbours 1 P at 1.56 Å, 1 Sn at 2.08 Å, 1 Ca at 2.52 Å
O ×4 at 0.6886 0.7212 0.0006; neighbours 1 P at 1.52 Å, 1 Sn at 2.00 Å
O ×4 at 0.3055 0.3131 0.7116; neighbours 1 P at 1.58 Å, 1 Sn at 2.07 Å, 1 Ca at 2.64 Å
Volume 232.8 Å³ per formula unit, formation energy -3255 kJ/mol

CaSn3P4O14
Space group P2_1 (No. 4), 44 atoms in the conventional cell
Cell: a = 9.204 Å, b = 7.850 Å, c = 10.188 Å, β = 110.50 °
Ca ×2 at 0.5438 0.1034 0.7810; neighbours 7 O at 2.22–2.93 Å
Sn ×2 at 0.7834 0.0478 0.2376; neighbours 3 O at 2.12–2.16 Å
Sn ×2 at 0.1816 0.9709 0.2788; neighbours 4 O at 2.09–2.67 Å
Sn ×2 at 0.1354 0.9988 0.7659; neighbours 3 O at 2.11–2.21 Å
P ×2 at 0.4130 0.9484 0.0576; neighbours 4 O at 1.51–1.59 Å
P ×2 at 0.5858 0.0407 0.4533; neighbours 4 O at 1.49–1.64 Å
P ×2 at 0.2348 0.2469 0.0479; neighbours 4 O at 1.48–1.63 Å
P ×2 at 0.7854 0.7470 0.4553; neighbours 4 O at 1.50–1.59 Å
O ×2 at 0.2760 0.4279 0.0837; neighbours 1 P at 1.48 Å, 1 Ca at 2.22 Å
O ×2 at 0.7268 0.5975 0.3518; neighbours 1 P at 1.54 Å, 1 Sn at 2.17 Å, 1 Ca at 2.38 Å
O ×2 at 0.6218 0.4484 0.1015; neighbours 1 P at 1.54 Å, 1 Sn at 2.21 Å, 1 Ca at 2.55 Å
O ×2 at 0.3665 0.5846 0.3952; neighbours 1 P at 1.49 Å, 1 Ca at 2.23 Å
O ×2 at 0.3017 0.8381 0.0983; neighbours 1 P at 1.51 Å, 1 Ca at 2.39 Å, 1 Sn at 2.67 Å
O ×2 at 0.6751 0.1388 0.3765; neighbours 1 P at 1.53 Å, 1 Sn at 2.12 Å
O ×2 at 0.3980 0.1426 0.0945; neighbours 2 P at 1.59–1.63 Å
O ×2 at 0.6274 0.8399 0.4416; neighbours 2 P at 1.59–1.64 Å, 1 Ca at 2.93 Å
O ×2 at 0.5871 0.5459 0.6247; neighbours 1 P at 1.51 Å, 1 Sn at 2.09 Å
O ×2 at 0.4219 0.3946 0.8583; neighbours 1 P at 1.52 Å, 1 Sn at 2.16 Å, 1 Ca at 2.78 Å
O ×2 at 0.8700 0.6884 0.6020; neighbours 1 P at 1.50 Å, 1 Sn at 2.24 Å
O ×2 at 0.1602 0.2209 0.8885; neighbours 1 P at 1.54 Å, 1 Sn at 2.11 Å
O ×2 at 0.1187 0.3670 0.5992; neighbours 1 P at 1.52 Å, 1 Sn at 2.13 Å
O ×2 at 0.8600 0.6615 0.8759; neighbours 1 P at 1.51 Å, 1 Sn at 2.11 Å
Volume 344.8 Å³ per formula unit, formation energy -5017 kJ/mol

CaSnP2O7
Space group P2_1/c (No. 14), 44 atoms in the conventional cell
Cell: a = 7.166 Å, b = 10.066 Å, c = 8.994 Å, β = 109.36 °
Ca ×4 at 0.8527 0.9819 0.7694; neighbours 6 O at 2.28–2.48 Å
Sn ×4 at 0.3021 0.1417 0.8730; neighbours 5 O at 2.14–2.70 Å
P ×4 at 0.4275 0.7405 0.2785; neighbours 4 O at 1.50–1.59 Å
P ×4 at 0.9594 0.2152 0.4794; neighbours 4 O at 1.50–1.61 Å
O ×4 at 0.7608 0.1700 0.3417; neighbours 2 P at 1.59–1.61 Å
O ×4 at 0.4158 0.6117 0.7535; neighbours 1 P at 1.50 Å, 1 Ca at 2.28 Å, 1 Sn at 2.65 Å
O ×4 at 0.9611 0.3651 0.4981; neighbours 1 P at 1.52 Å, 2 Ca at 2.38–2.48 Å
O ×4 at 0.5655 0.1924 0.0611; neighbours 1 P at 1.51 Å, 1 Sn at 2.14 Å
O ×4 at 0.9643 0.1377 0.6232; neighbours 1 P at 1.50 Å, 1 Ca at 2.35 Å, 1 Sn at 2.70 Å
O ×4 at 0.1278 0.3218 0.9161; neighbours 1 P at 1.54 Å, 1 Sn at 2.31 Å, 1 Ca at 2.36 Å
O ×4 at 0.6127 0.8082 0.7421; neighbours 1 P at 1.55 Å, 1 Sn at 2.16 Å, 1 Ca at 2.41 Å
Volume 153.0 Å³ per formula unit, formation energy -2776 kJ/mol

CaSnP4O12
Space group C2 (No. 5), 72 atoms in the conventional cell
Cell: a = 12.499 Å, b = 8.518 Å, c = 10.893 Å, β = 119.73 °
Ca ×2 at 0.0000 0.9516 0.5000; neighbours 6 O at 2.22–2.43 Å
Ca ×2 at 0.5000 0.5352 0.0000; neighbours 6 O at 2.26–2.41 Å
Sn ×4 at 0.7479 0.7881 0.2431; neighbours 6 O at 2.18–2.85 Å
P ×4 at 0.8184 0.5091 0.5407; neighbours 4 O at 1.48–1.62 Å
P ×4 at 0.6872 0.9941 0.9092; neighbours 4 O at 1.47–1.59 Å
P ×4 at 0.4898 0.2204 0.7771; neighbours 4 O at 1.47–1.61 Å
P ×4 at 0.0102 0.2645 0.7153; neighbours 4 O at 1.47–1.60 Å
O ×4 at 0.8981 0.3486 0.5835; neighbours 2 P at 1.59–1.62 Å
O ×4 at 0.5886 0.1140 0.9060; neighbours 2 P at 1.59–1.61 Å
O ×4 at 0.8822 0.5994 0.6910; neighbours 2 P at 1.58–1.62 Å
O ×4 at 0.6117 0.9003 0.7676; neighbours 2 P at 1.57–1.60 Å
O ×4 at 0.8355 0.5974 0.4350; neighbours 1 P at 1.48 Å, 1 Sn at 2.44 Å
O ×4 at 0.7375 0.8960 0.0366; neighbours 1 P at 1.47 Å, 1 Sn at 2.37 Å
O ×4 at 0.6924 0.4667 0.5097; neighbours 1 P at 1.48 Å, 1 Ca at 2.36 Å, 1 Sn at 2.85 Å
O ×4 at 0.7832 0.0832 0.8907; neighbours 1 P at 1.52 Å, 1 Sn at 2.18 Å, 1 Ca at 2.39 Å
O ×4 at 0.0481 0.7673 0.6903; neighbours 1 P at 1.51 Å, 1 Sn at 2.29 Å, 1 Ca at 2.43 Å
O ×4 at 0.4779 0.7305 0.8284; neighbours 1 P at 1.50 Å, 1 Ca at 2.41 Å, 1 Sn at 2.58 Å
O ×4 at 0.4474 0.3429 0.8375; neighbours 1 P at 1.47 Å, 1 Ca at 2.26 Å
O ×4 at 0.5565 0.6345 0.6662; neighbours 1 P at 1.47 Å, 1 Ca at 2.22 Å
Volume 251.8 Å³ per formula unit, formation energy -4352 kJ/mol

CaTiSnP3O12
Space group R3c (No. 161), 108 atoms in the conventional cell
Cell: a = 8.655 Å, c = 21.859 Å
Ca ×6 at 0.3333 0.6667 0.6699; neighbours 6 O at 2.35–2.41 Å
Ti ×6 at 0.3333 0.6667 0.8124; neighbours 6 O at 1.98–2.07 Å
Sn ×6 at 0.6667 0.3333 0.6862; neighbours 6 O at 1.99–2.05 Å
P ×18 at 0.2946 0.0030 0.7490; neighbours 4 O at 1.50–1.55 Å
O ×18 at 0.1451 0.6879 0.9747; neighbours 1 P at 1.53 Å, 1 Sn at 1.99 Å
O ×18 at 0.3142 0.8374 0.7503; neighbours 1 P at 1.53 Å, 1 Ti at 2.07 Å, 1 Ca at 2.35 Å
O ×18 at 0.4836 0.1705 0.7502; neighbours 1 P at 1.55 Å, 1 Sn at 2.05 Å, 1 Ca at 2.41 Å
O ×18 at 0.3358 0.4712 0.8585; neighbours 1 P at 1.50 Å, 1 Ti at 1.98 Å
Volume 236.3 Å³ per formula unit, formation energy -4765 kJ/mol

SrCaTiP2O8
Space group P-1 (No. 2), 26 atoms in the conventional cell
Cell: a = 5.665 Å, b = 6.706 Å, c = 9.496 Å, α = 108.41 °, β = 103.98 °, γ = 96.18 °
Sr ×2 at 0.2894 0.7955 0.0652; neighbours 9 O at 2.52–3.17 Å
Ca ×2 at 0.0231 0.4272 0.6665; neighbours 6 O at 2.28–2.40 Å
Ti ×2 at 0.6067 0.8760 0.5518; neighbours 6 O at 2.09–2.53 Å, 1 Ti at 2.47 Å
P ×2 at 0.3762 0.4089 0.2215; neighbours 4 O at 1.52–1.55 Å
P ×2 at 0.8609 0.0336 0.2935; neighbours 4 O at 1.50–1.56 Å
O ×2 at 0.8724 0.5767 0.8814; neighbours 1 P at 1.54 Å, 1 Ca at 2.37 Å, 2 Sr at 2.53–2.80 Å
O ×2 at 0.5891 0.4600 0.1572; neighbours 1 P at 1.53 Å, 1 Ca at 2.29 Å, 2 Sr at 2.56–3.17 Å
O ×2 at 0.6329 0.8086 0.7590; neighbours 1 P at 1.52 Å, 1 Ti at 2.13 Å, 1 Sr at 2.57 Å
O ×2 at 0.9372 0.1056 0.6968; neighbours 1 P at 1.56 Å, 1 Ti at 2.14 Å, 1 Ca at 2.28 Å, 1 Sr at 2.80 Å
O ×2 at 0.0066 0.7376 0.5926; neighbours 1 P at 1.55 Å, 2 Ca at 2.31–2.40 Å, 1 Ti at 2.53 Å
O ×2 at 0.2499 0.9836 0.8716; neighbours 1 P at 1.50 Å, 2 Sr at 2.52–2.69 Å
O ×2 at 0.4115 0.5831 0.3817; neighbours 1 P at 1.55 Å, 1 Ti at 2.09 Å, 1 Ca at 2.38 Å
O ×2 at 0.6564 0.9485 0.3561; neighbours 1 P at 1.56 Å, 2 Ti at 2.14–2.17 Å, 1 Sr at 2.83 Å
Volume 162.7 Å³ per formula unit, formation energy -3795 kJ/mol

SrCaVP2O8
Space group P-1 (No. 2), 26 atoms in the conventional cell
Cell: a = 5.645 Å, b = 6.796 Å, c = 9.429 Å, α = 109.36 °, β = 101.51 °, γ = 97.91 °
Sr ×2 at 0.2725 0.8018 0.0634; neighbours 8 O at 2.53–2.95 Å
Ca ×2 at 0.0206 0.4293 0.6665; neighbours 6 O at 2.27–2.44 Å
V ×2 at 0.6445 0.8535 0.5612; neighbours 6 O at 2.08–2.26 Å
P ×2 at 0.3775 0.4140 0.2195; neighbours 4 O at 1.53–1.55 Å
P ×2 at 0.8450 0.0322 0.2977; neighbours 4 O at 1.50–1.56 Å
O ×2 at 0.8596 0.5639 0.8828; neighbours 1 P at 1.54 Å, 1 Ca at 2.36 Å, 2 Sr at 2.55–2.73 Å
O ×2 at 0.6020 0.4594 0.1588; neighbours 1 P at 1.53 Å, 1 Ca at 2.27 Å, 1 Sr at 2.55 Å
O ×2 at 0.6573 0.8069 0.7697; neighbours 1 P at 1.53 Å, 1 V at 2.08 Å, 1 Sr at 2.53 Å
O ×2 at 0.9607 0.1090 0.6993; neighbours 1 P at 1.56 Å, 1 V at 2.15 Å, 1 Ca at 2.29 Å, 1 Sr at 2.76 Å
O ×2 at 0.0022 0.7394 0.5914; neighbours 1 P at 1.56 Å, 1 V at 2.26 Å, 2 Ca at 2.29–2.44 Å
O ×2 at 0.2629 0.9839 0.8661; neighbours 1 P at 1.50 Å, 2 Sr at 2.55–2.66 Å
O ×2 at 0.4059 0.5822 0.3835; neighbours 1 P at 1.55 Å, 1 V at 2.10 Å, 1 Ca at 2.34 Å
O ×2 at 0.6383 0.9662 0.3705; neighbours 1 P at 1.55 Å, 2 V at 2.17–2.21 Å, 1 Sr at 2.95 Å
Volume 163.1 Å³ per formula unit, formation energy -3745 kJ/mol

SrCa3Zr16P24O96
Space group P-1 (No. 2), 140 atoms in the conventional cell
Cell: a = 8.761 Å, b = 9.131 Å, c = 29.171 Å, α = 88.58 °, β = 81.37 °, γ = 61.33 °
Sr: neighbours 6 O at 2.53–2.57 Å
Ca: neighbours 6 O at 2.44–2.48 Å
Zr: neighbours 6 O at 2.00–2.15 Å
P: neighbours 4 O at 1.52–1.54 Å
O: neighbours 1 P at 1.52–1.54 Å, 1 Zr at 2.00–2.15 Å, 0 to 1 Ca at 2.44–2.48 Å, 0 to 1 Sr at 2.53–2.57 Å
Volume 2021.4 Å³ per formula unit, formation energy -42132 kJ/mol